Crystal structures (calculated, ±0.05 eV/atom)

### Sc2OsAl
Space group Fm-3m (No. 225), 16 atoms in the conventional cell
Cell: a = 6.537 Å
Sc ×8 at 0.7500 0.7500 0.7500; neighbours 4 Os at 2.83 Å, 4 Al at 2.83 Å, 6 Sc at 3.27 Å
Al ×4 at 0.5000 0.0000 0.5000; neighbours 8 Sc at 2.83 Å, 6 Os at 3.27 Å
Os ×4 at 0.5000 0.5000 0.5000; neighbours 8 Sc at 2.83 Å, 6 Al at 3.27 Å
Volume 69.8 Å³ per formula unit, formation energy -0.459 eV/atom

### Cs3BiSe3
Space group P2_13 (No. 198), 28 atoms in the conventional cell
Cell: a = 10.475 Å
Cs ×4 at 0.6760 0.1760 0.3240; neighbours 6 Se at 3.51–3.69 Å
Cs ×4 at 0.8129 0.1871 0.6871; neighbours 6 Se at 3.53–3.68 Å
Cs ×4 at 0.4307 0.9307 0.5693; neighbours 6 Se at 3.75–3.87 Å
Bi ×4 at 0.0317 0.9683 0.4683; neighbours 3 Se at 2.66 Å
Se ×12 at 0.7910 0.8925 0.4978; neighbours 1 Bi at 2.66 Å, 6 Cs at 3.51–3.87 Å
Volume 287.3 Å³ per formula unit, formation energy -1.105 eV/atom

### KNaThF6
Space group P-3 (No. 147), 18 atoms in the conventional cell
Cell: a = 6.254 Å, c = 7.819 Å
K ×2 at 0.6667 0.3333 0.3915; neighbours 9 F at 2.65–2.84 Å
Na ×2 at 0.0000 0.0000 0.2367; neighbours 6 F at 2.24–2.48 Å
Th ×2 at 0.3333 0.6667 0.1226; neighbours 9 F at 2.27–2.42 Å
F ×6 at 0.2769 0.8953 0.3243; neighbours 1 Na at 2.24 Å, 1 Th at 2.27 Å, 2 K at 2.65–2.76 Å
F ×6 at 0.9231 0.6118 0.0983; neighbours 2 Th at 2.41 Å, 1 Na at 2.48 Å, 1 K at 2.84 Å
Volume 132.4 Å³ per formula unit, formation energy -3.853 eV/atom